## Crystal structure (calculated, machine-learned potential, ±3 kJ/mol per atom)

### HfTe4Cl6
Space group P-1 (No. 2), 11 atoms in the conventional cell
Cell: a = 6.666 Å, b = 6.717 Å, c = 7.933 Å, α = 73.75 °, β = 76.11 °, γ = 85.63 °
Hf ×1; neighbours 6 Cl at 2.42–2.46 Å
Te ×2; neighbours 2 Te at 2.68 Å
Te ×2; neighbours 2 Te at 2.68 Å
Cl ×2; neighbours 1 Hf at 2.46 Å
Cl ×2; neighbours 1 Hf at 2.42 Å
Cl ×2; neighbours 1 Hf at 2.46 Å
Volume 331.0 Å³ per formula unit, formation energy -1178 kJ/mol


## Crystal structures (±0.03 eV/atom)

Hg2Cl2
Space group I4/mmm (No. 139), 8 atoms in the conventional cell
Cell: a = 4.437 Å, c = 10.859 Å
Hg ×4 at 0.0000 0.0000 0.8833; neighbours 5 Cl at 2.42–3.17 Å, 1 Hg at 2.53 Å
Cl ×4 at 0.0000 0.0000 0.6609; neighbours 5 Hg at 2.42–3.17 Å
Volume 106.9 Å³ per formula unit, formation energy -0.682 eV/atom

Hg3Cl
Space group P-1 (No. 2), 4 atoms in the conventional cell
Cell: a = 3.981 Å, b = 5.189 Å, c = 5.257 Å, α = 109.33 °, β = 94.04 °, γ = 94.06 °
Hg ×2 at 0.4997 0.7432 0.2561; neighbours 2 Cl at 2.95 Å
Hg ×1 at 0.0000 0.5000 0.5000; neighbours 2 Cl at 3.02 Å
Cl ×1 at 0.0000 0.0000 0.0000; neighbours 6 Hg at 2.95–3.02 Å
Volume 101.7 Å³ per formula unit, formation energy -0.221 eV/atom

HgCl2
Space group Pnma (No. 62), 12 atoms in the conventional cell
Cell: a = 12.630 Å, b = 5.896 Å, c = 4.264 Å
Hg ×4 at 0.6256 0.7500 0.0455; neighbours 2 Cl at 2.28 Å
Cl ×4 at 0.9851 0.7500 0.7922; neighbours 1 Hg at 2.28 Å
Cl ×4 at 0.2670 0.7500 0.1213; neighbours 1 Hg at 2.28 Å
Volume 79.4 Å³ per formula unit, formation energy -0.794 eV/atom

Hg3I2ClO6
Space group P-1 (No. 2), 48 atoms in the conventional cell
Cell: a = 7.482 Å, b = 10.881 Å, c = 12.547 Å, α = 104.88 °, β = 91.09 °, γ = 96.06 °
Hg ×2 at 0.9068 0.6829 0.1238; neighbours 2 O at 1.97–2.04 Å, 1 I at 3.56 Å
Hg ×2 at 0.4615 0.1888 0.3146; neighbours 2 O at 1.97–2.02 Å, 2 I at 3.42–3.50 Å
Hg ×2 at 0.3545 0.8907 0.1611; neighbours 2 O at 2.10–2.25 Å, 1 I at 2.63 Å
Hg ×2 at 0.8699 0.3831 0.3734; neighbours 1 O at 2.08 Å, 3 I at 2.59–3.20 Å
Hg ×2 at 0.0128 0.9841 0.3292; neighbours 2 O at 2.11–2.32 Å, 2 I at 2.61–3.39 Å
Hg ×2 at 0.5907 0.3904 0.1503; neighbours 4 O at 2.16–2.73 Å, 1 I at 2.81 Å
I ×2 at 0.5802 0.8280 0.0029; neighbours 3 Hg at 2.63–3.56 Å
I ×2 at 0.2159 0.4416 0.3974; neighbours 3 Hg at 2.59–3.42 Å
I ×2 at 0.8275 0.1359 0.4687; neighbours 4 Hg at 2.61–3.50 Å
I ×2 at 0.3010 0.5456 0.1145; neighbours 1 O at 1.99 Å
Cl ×2 at 0.6140 0.7226 0.3361; neighbours 4 O at 1.42–1.46 Å
Cl ×2 at 0.9272 0.1747 0.1165; neighbours 4 O at 1.43–1.47 Å
O ×2 at 0.0825 0.8214 0.2116; neighbours 3 Hg at 1.97–2.25 Å
O ×2 at 0.6035 0.3570 0.3128; neighbours 3 Hg at 2.02–2.16 Å
O ×2 at 0.7428 0.5201 0.0480; neighbours 1 I at 1.99 Å, 2 Hg at 2.04–2.36 Å
O ×2 at 0.3202 0.0247 0.3112; neighbours 3 Hg at 1.97–2.32 Å
O ×2 at 0.4240 0.6750 0.3179; neighbours 1 Cl at 1.45 Å
O ×2 at 0.7834 0.1171 0.1686; neighbours 1 Cl at 1.44 Å
O ×2 at 0.6541 0.7800 0.4503; neighbours 1 Cl at 1.42 Å
O ×2 at 0.9205 0.1156 0.0002; neighbours 1 Cl at 1.43 Å
O ×2 at 0.6561 0.8137 0.2716; neighbours 1 Cl at 1.45 Å
O ×2 at 0.9068 0.3110 0.1322; neighbours 1 Cl at 1.47 Å, 1 Hg at 2.60 Å
O ×2 at 0.7200 0.6160 0.2970; neighbours 1 Cl at 1.46 Å, 1 Hg at 2.73 Å
O ×2 at 0.0970 0.1648 0.1669; neighbours 1 Cl at 1.44 Å
Volume 245.2 Å³ per formula unit, formation energy -0.208 eV/atom